KGS2O10 (P2_1/c), G = Ho, Er, Tm and Lu (calculated, machine-learned potential, ±0.7 kcal/mol per atom)

| compound | a (Å) | b (Å) | c (Å) | β (°) | volume per formula unit (Å³) | G–O distance (Å) | formation energy (kcal/mol) |
| --- | --- | --- | --- | --- | --- | --- | --- |
| KHoS2O10 | 10.833 | 7.964 | 9.615 | 104.3 | 200.9 | 2.23 | -528 |
| KErS2O10 | 10.818 | 7.954 | 9.619 | 104.4 | 200.4 | 2.22 | -529 |
| KTmS2O10 | 10.801 | 7.946 | 9.632 | 104.5 | 200.1 | 2.21 | -528 |
| KLuS2O10 | 10.776 | 7.929 | 9.625 | 104.5 | 199.0 | 2.19 | -527 |

Solid-state reactions, energies at 0 K

K2S + CaO -> K2O + CaS
Formation energies (eV): K2S -3.761; CaO -6.584; K2O -3.628; CaS -4.925.
ΔE = 1×(-3.628) + 1×(-4.925) − 1×(-3.761) − 1×(-6.584) ≈ 1.79 ± 0.11 eV

4 Na3N + 3 ZrSe2 -> 6 Na2Se + Zr3N4
Formation energies (eV): Na3N 0.818; ZrSe2 -4.563; Na2Se -3.805; Zr3N4 -11.784.
ΔE = 6×(-3.805) + 1×(-11.784) − 4×(0.818) − 3×(-4.563) ≈ -24.20 ± 0.9 eV

Lowest-energy products of mixtures of solids, 0 K

K2S + Ir: no products of lower energy found
XeF6 + 2 Al → Xe + 2 AlF3   -2695 ± 17 kJ/mol
MoS2 + Co2S3: no products of lower energy found
CrCl3 + SnCl4: no products of lower energy found
Tm2Se3 + Pt: no products of lower energy found
GaN + Al → Ga + AlN   -183 ± 20 kJ/mol
4 BCl3 + 3 Hf → 4 B + 3 HfCl4   -1231 ± 40 kJ/mol
CoBr2 + Au: no products of lower energy found

Solid-state reactions, energies at 0 K

K2S + 5 Ag2S -> 2 KAg5S3
Formation energies (kcal/mol): K2S -86.7; Ag2S -7.1; KAg5S3 -77.6.
ΔE = 2×(-77.6) − 1×(-86.7) − 5×(-7.1) ≈ -33 ± 9 kcal/mol

2 ReCl4 + SCl4 -> Re2SCl12
Formation energies (kcal/mol): ReCl4 -81.6; SCl4 -26.8; Re2SCl12 -204.4.
ΔE = 1×(-204.4) − 2×(-81.6) − 1×(-26.8) ≈ -14 ± 8 kcal/mol

Crystal structures (±3 kJ/mol per atom)

KS3
Space group P2_1/c (No. 14), 32 atoms in the conventional cell
Cell: a = 6.379 Å, b = 11.693 Å, c = 11.874 Å, β = 106.46 °
K ×4 at 0.2850 0.3602 0.9764; neighbours 9 S at 3.11–3.65 Å
K ×4 at 0.7976 0.3855 0.5869; neighbours 12 S at 3.12–4.00 Å
S ×4 at 0.2050 0.6259 0.0040; neighbours 1 S at 2.06 Å, 4 K at 3.18–3.22 Å
S ×4 at 0.0220 0.5786 0.8386; neighbours 2 S at 2.04 Å, 4 K at 3.23–3.80 Å
S ×4 at 0.1174 0.6727 0.7169; neighbours 2 S at 2.04–2.13 Å, 4 K at 3.35–4.00 Å
S ×4 at 0.4428 0.6184 0.7321; neighbours 2 S at 2.04–2.13 Å, 2 K at 3.41–3.66 Å
S ×4 at 0.4329 0.4437 0.7293; neighbours 2 S at 2.04 Å, 3 K at 3.31–3.98 Å
S ×4 at 0.2780 0.3905 0.5621; neighbours 1 S at 2.05 Å, 4 K at 3.11–3.24 Å
Volume 106.2 Å³ per formula unit, formation energy -240 kJ/mol

---

BaMnO2
Space group Pnma (No. 62), 64 atoms in the conventional cell
Cell: a = 10.407 Å, b = 9.407 Å, c = 11.157 Å
Ba ×8 at 0.7295 0.4792 0.1199; neighbours 8 O at 2.65–3.37 Å
Ba ×4 at 0.5669 0.2500 0.3815; neighbours 6 O at 2.60–2.91 Å
Ba ×4 at 0.0802 0.2500 0.6363; neighbours 10 O at 2.82–3.39 Å
Mn ×8 at 0.6112 0.8899 0.3624; neighbours 4 O at 1.97–2.09 Å, 1 Mn at 2.63 Å
Mn ×8 at 0.4204 0.1043 0.1370; neighbours 4 O at 1.97–2.07 Å, 1 Mn at 2.74 Å
O ×4 at 0.9402 0.7500 0.6488; neighbours 2 Mn at 2.00 Å, 4 Ba at 2.60–3.19 Å
O ×8 at 0.2607 0.5490 0.6157; neighbours 2 Mn at 1.97–2.02 Å, 4 Ba at 2.61–3.39 Å
O ×4 at 0.0000 0.5000 0.5000; neighbours 2 Mn at 2.00 Å, 4 Ba at 2.74–2.92 Å
O ×4 at 0.3482 0.2500 0.5027; neighbours 2 Mn at 2.04 Å, 4 Ba at 2.65–3.16 Å
O ×8 at 0.0377 0.4849 0.7880; neighbours 2 Mn at 1.97–2.07 Å, 4 Ba at 2.65–3.37 Å
O ×4 at 0.8240 0.2500 0.7297; neighbours 2 Mn at 2.09 Å, 4 Ba at 2.86–2.95 Å
Volume 68.3 Å³ per formula unit, formation energy -951 kJ/mol

KS polymorphs (±7 meV/atom)

A) P4/mmm, 47.0 Å³ per formula unit, energy above the lowest 354 meV/atom; a = 4.113 Å, c = 2.777 Å
   K (0.000, 0.000, 0.000): 8 S at 3.22 Å
   S (0.500, 0.500, 0.500): 8 K at 3.22 Å

B) Fm-3m, 65.2 Å³ per formula unit, energy above the lowest 712 meV/atom; a = 6.389 Å
   K (0.000, 0.000, 0.000): 6 S at 3.19 Å
   S (0.500, 0.000, 0.000): 6 K at 3.19 Å

C) P-62m, 59.3 Å³ per formula unit, energy above the lowest 0 meV/atom; a = 8.418 Å, c = 5.792 Å
   K (0.000, 0.642, 0.500): 6 S at 3.20–3.27 Å
   K (0.000, 0.307, 0.000): 6 S at 3.11–3.17 Å
   S (0.667, 0.333, 0.185): 1 S at 2.14 Å, 6 K at 3.11–3.27 Å
   S (0.000, 0.000, 0.684): 1 S at 2.13 Å, 6 K at 3.17–3.20 Å

D) P4/mmm, 47.9 Å³ per formula unit, energy above the lowest 460 meV/atom; a = 3.307 Å, c = 4.380 Å
   K (0.000, 0.000, 0.000): 8 S at 3.20 Å
   S (0.500, 0.500, 0.500): 8 K at 3.20 Å